## Relaxed crystal structures (computed, ±5 kJ/mol per atom)

### Hg4N3O10
Space group C2 (No. 5), 136 atoms in the conventional cell
Cell: a = 20.989 Å, b = 9.546 Å, c = 11.220 Å, β = 91.46 °
Hg ×4; neighbours 1 O at 2.08 Å, 1 Hg at 2.52 Å
Hg ×4; neighbours 3 O at 2.14–2.71 Å, 1 Hg at 2.52 Å
Hg ×4; neighbours 3 O at 2.10–2.71 Å, 1 Hg at 2.51 Å
Hg ×4; neighbours 3 O at 2.10–2.74 Å, 1 Hg at 2.51 Å
Hg ×4; neighbours 5 O at 2.06–2.68 Å
Hg ×4; neighbours 1 O at 2.10 Å, 1 Hg at 2.50 Å
Hg ×4; neighbours 6 O at 2.08–2.68 Å
Hg ×4; neighbours 2 O at 2.17–2.66 Å, 1 Hg at 2.50 Å
N ×4; neighbours 3 O at 1.24–1.27 Å
N ×4; neighbours 3 O at 1.22–1.29 Å
N ×4; neighbours 3 O at 1.21–1.33 Å
N ×4; neighbours 3 O at 1.22–1.30 Å
N ×4; neighbours 3 O at 1.23–1.30 Å
N ×4; neighbours 3 O at 1.22–1.32 Å
O ×4; neighbours 3 Hg at 2.06–2.10 Å
O ×4; neighbours 4 Hg at 2.10–2.45 Å
O ×4; neighbours 1 N at 1.27 Å, 3 Hg at 2.59–2.73 Å
O ×4; neighbours 1 N at 1.29 Å, 1 Hg at 2.17 Å
O ×4; neighbours 1 N at 1.24 Å, 2 Hg at 2.70 Å
O ×4; neighbours 1 N at 1.25 Å, 1 Hg at 2.74 Å
O ×4; neighbours 1 N at 1.25 Å, 1 Hg at 2.71 Å
O ×4; neighbours 1 N at 1.22 Å
O ×4; neighbours 1 N at 1.24 Å, 1 Hg at 2.64 Å
O ×4; neighbours 1 N at 1.22 Å
O ×4; neighbours 1 N at 1.33 Å, 1 Hg at 2.08 Å
O ×4; neighbours 1 N at 1.25 Å, 1 Hg at 2.68 Å
O ×4; neighbours 1 N at 1.21 Å
O ×4; neighbours 1 N at 1.30 Å, 2 Hg at 2.40–2.68 Å
O ×4; neighbours 1 N at 1.24 Å
O ×4; neighbours 1 N at 1.32 Å, 1 Hg at 2.10 Å
O ×4; neighbours 1 N at 1.23 Å, 1 Hg at 2.66 Å
O ×4; neighbours 1 N at 1.22 Å, 1 Hg at 2.68 Å
O ×4; neighbours 1 N at 1.30 Å, 1 Hg at 2.22 Å
O ×4; neighbours 1 N at 1.23 Å
Volume 280.9 Å³ per formula unit, formation energy −478 kJ/mol

---

### Na2BaNd2Si4CO15
Space group Pnma (No. 62), 100 atoms in the conventional cell
Cell: a = 13.957 Å, b = 13.410 Å, c = 6.938 Å
Ba ×4; neighbours 11 O at 2.77–3.28 Å
Na ×8; neighbours 6 O at 2.25–2.62 Å
Nd ×8; neighbours 8 O at 2.31–2.65 Å
Si ×8; neighbours 4 O at 1.61–1.63 Å
Si ×8; neighbours 4 O at 1.60–1.66 Å
C ×4; neighbours 3 O at 1.28 Å
O ×8; neighbours 1 Si at 1.61 Å, 2 Nd at 2.36–2.59 Å, 1 Ba at 2.79 Å
O ×8; neighbours 2 Si at 1.63–1.66 Å, 2 Na at 2.53–2.62 Å
O ×4; neighbours 1 C at 1.29 Å, 2 Nd at 2.60 Å, 1 Ba at 3.04 Å
O ×8; neighbours 1 C at 1.28 Å, 1 Na at 2.25 Å, 1 Nd at 2.65 Å, 1 Ba at 2.93 Å
O ×4; neighbours 2 Si at 1.64 Å, 1 Ba at 2.77 Å
O ×8; neighbours 1 Si at 1.60 Å, 1 Na at 2.29 Å, 1 Nd at 2.35 Å, 1 Ba at 2.85 Å
O ×8; neighbours 1 Si at 1.60 Å, 1 Na at 2.28 Å, 1 Nd at 2.34 Å, 1 Ba at 3.28 Å
O ×8; neighbours 1 Si at 1.61 Å, 2 Nd at 2.31–2.57 Å, 1 Na at 2.39 Å
O ×4; neighbours 2 Si at 1.63 Å, 1 Ba at 3.23 Å
Volume 324.7 Å³ per formula unit, formation energy −7545 kJ/mol

---

### MgV4O7F5
Space group P1 (No. 1), 17 atoms in the conventional cell
Cell: a = 5.188 Å, b = 5.507 Å, c = 7.067 Å, α = 93.49 °, β = 91.12 °, γ = 91.65 °
Mg ×1; neighbours 3 O at 1.95–2.31 Å, 3 F at 1.96–2.08 Å
V ×1; neighbours 3 O at 1.64–2.01 Å, 3 F at 1.94–2.04 Å
V ×1; neighbours 4 O at 1.63–2.37 Å, 2 F at 1.99–2.01 Å
V ×1; neighbours 3 O at 1.68–1.99 Å, 3 F at 1.94–2.11 Å
V ×1; neighbours 4 O at 1.60–2.39 Å, 2 F at 2.00–2.02 Å
O ×1; neighbours 2 V at 1.87 Å, 1 Mg at 2.02 Å
O ×1; neighbours 2 V at 1.60–2.37 Å
O ×1; neighbours 2 V at 1.88–1.90 Å, 1 Mg at 1.95 Å
O ×1; neighbours 2 V at 1.66–2.01 Å
O ×1; neighbours 2 V at 1.64–1.99 Å
O ×1; neighbours 2 V at 1.63–2.39 Å, 1 Mg at 2.31 Å
O ×1; neighbours 2 V at 1.68–1.94 Å
F ×1; neighbours 2 V at 1.94 Å
F ×1; neighbours 2 V at 1.99–2.00 Å, 1 Mg at 2.08 Å
F ×1; neighbours 2 V at 1.99–2.04 Å
F ×1; neighbours 2 V at 2.01 Å, 1 Mg at 2.03 Å
F ×1; neighbours 1 Mg at 1.96 Å, 2 V at 2.03–2.11 Å
Volume 201.4 Å³ per formula unit, formation energy −4382 kJ/mol

---

### NaCdBi
Space group Pnma (No. 62), 12 atoms in the conventional cell
Cell: a = 7.997 Å, b = 4.785 Å, c = 8.735 Å
Na ×4; neighbours 5 Bi at 3.23–3.46 Å, 6 Cd at 3.47–3.72 Å, 2 Na at 3.98 Å
Cd ×4; neighbours 4 Bi at 2.95–3.02 Å, 6 Na at 3.47–3.72 Å, 2 Cd at 3.57 Å
Bi ×4; neighbours 4 Cd at 2.95–3.02 Å, 5 Na at 3.23–3.46 Å
Volume 83.6 Å³ per formula unit, formation energy −92 kJ/mol

---

### GdTiGe
Space group P4/nmm (No. 129), 6 atoms in the conventional cell
Cell: a = 4.056 Å, c = 7.711 Å
Gd ×2; neighbours 5 Ge at 3.00–3.20 Å, 4 Ti at 3.37 Å, 8 Gd at 3.70–4.06 Å
Ti ×2; neighbours 4 Ge at 2.73 Å, 4 Ti at 2.87 Å, 4 Gd at 3.37 Å
Ge ×2; neighbours 4 Ti at 2.73 Å, 5 Gd at 3.00–3.20 Å
Volume 63.4 Å³ per formula unit, formation energy −220 kJ/mol

---

### Co3As2O8
Space group P2_1/c (No. 14), 52 atoms in the conventional cell
Cell: a = 5.809 Å, b = 9.634 Å, c = 10.281 Å, β = 93.48 °
Co ×4; neighbours 6 O at 1.99–2.16 Å
Co ×4; neighbours 6 O at 2.01–2.26 Å
Co ×4; neighbours 6 O at 2.05–2.27 Å
As ×4; neighbours 4 O at 1.68–1.73 Å
As ×4; neighbours 4 O at 1.67–1.72 Å
O ×4; neighbours 1 As at 1.69 Å, 2 Co at 2.06–2.11 Å
O ×4; neighbours 1 As at 1.73 Å, 3 Co at 2.13–2.27 Å
O ×4; neighbours 1 As at 1.69 Å, 2 Co at 2.05–2.09 Å
O ×4; neighbours 1 As at 1.67 Å, 2 Co at 2.06–2.08 Å
O ×4; neighbours 1 As at 1.72 Å, 3 Co at 2.08–2.26 Å
O ×4; neighbours 1 As at 1.69 Å, 2 Co at 2.01–2.09 Å
O ×4; neighbours 1 As at 1.68 Å, 2 Co at 2.15 Å
O ×4; neighbours 1 As at 1.69 Å, 2 Co at 1.99–2.04 Å
Volume 143.6 Å³ per formula unit, formation energy −1842 kJ/mol

---

### Cs2LiCr3F12
Space group R-3m (No. 166), 54 atoms in the conventional cell
Cell: a = 7.201 Å, c = 17.691 Å
Cs ×6; neighbours 18 F at 3.05–3.68 Å
Li ×3; neighbours 6 F at 2.03 Å
Cr ×9; neighbours 6 F at 1.86–1.92 Å
F ×18; neighbours 2 Cr at 1.92 Å, 3 Cs at 3.22–3.68 Å
F ×18; neighbours 1 Cr at 1.86 Å, 1 Li at 2.03 Å, 3 Cs at 3.05–3.66 Å
Volume 264.8 Å³ per formula unit, formation energy −5363 kJ/mol

---

### Ba2MgGdSbO6
Space group P1 (No. 1), 11 atoms in the conventional cell
Cell: a = 6.251 Å, b = 6.260 Å, c = 6.488 Å, α = 67.00 °, β = 70.96 °, γ = 60.85 °
Ba ×1; neighbours 6 O at 2.56–3.64 Å
Ba ×1; neighbours 6 O at 2.49–3.33 Å
Gd ×1; neighbours 6 O at 2.21–2.53 Å
Mg ×1; neighbours 4 O at 1.96–2.04 Å
Sb ×1; neighbours 3 O at 1.94–2.05 Å
O ×1; neighbours 1 Sb at 1.98 Å, 1 Gd at 2.33 Å, 2 Ba at 2.84–3.33 Å
O ×1; neighbours 1 Sb at 1.94 Å, 1 Gd at 2.36 Å, 2 Ba at 2.71–2.85 Å
O ×1; neighbours 1 Mg at 1.96 Å, 1 Gd at 2.43 Å, 2 Ba at 2.55 Å
O ×1; neighbours 1 Mg at 2.00 Å, 1 Gd at 2.21 Å, 2 Ba at 2.49–2.63 Å
O ×1; neighbours 1 Mg at 2.04 Å, 1 Sb at 2.05 Å, 1 Gd at 2.53 Å, 2 Ba at 2.94–3.64 Å
O ×1; neighbours 1 Mg at 1.97 Å, 1 Gd at 2.24 Å, 2 Ba at 2.49–2.56 Å
Volume 201.2 Å³ per formula unit, formation energy −2845 kJ/mol

## Relaxed crystal structures (±0.03 eV/atom)

Li4MnGe2S7
Space group Cc (No. 9), 56 atoms in the conventional cell
Cell: a = 16.818 Å, b = 6.677 Å, c = 10.085 Å, β = 94.61 °
Li ×4 at 0.0809 0.6454 0.2944; neighbours 4 S at 2.41–2.49 Å
Li ×4 at 0.1491 0.1743 0.1380; neighbours 4 S at 2.37–2.43 Å
Li ×4 at 0.3580 0.3329 0.2208; neighbours 4 S at 2.37–2.50 Å
Li ×4 at 0.2866 0.1820 0.8558; neighbours 4 S at 2.36–2.52 Å
Mn ×4 at 0.0071 0.8235 0.9438; neighbours 4 S at 2.41–2.46 Å
Ge ×4 at 0.2180 0.6661 0.0172; neighbours 4 S at 2.17–2.30 Å
Ge ×4 at 0.4305 0.8271 0.0817; neighbours 4 S at 2.19–2.28 Å
S ×4 at 0.3224 0.8313 0.9307; neighbours 2 Ge at 2.28–2.30 Å, 2 Li at 2.50–2.52 Å
S ×4 at 0.4634 0.1376 0.1331; neighbours 1 Ge at 2.20 Å, 2 Li at 2.42–2.46 Å, 1 Mn at 2.44 Å
S ×4 at 0.4002 0.6726 0.2625; neighbours 1 Ge at 2.19 Å, 2 Li at 2.40 Å, 1 Mn at 2.46 Å
S ×4 at 0.0286 0.1810 0.9876; neighbours 1 Ge at 2.20 Å, 2 Li at 2.43–2.49 Å, 1 Mn at 2.45 Å
S ×4 at 0.1809 0.8325 0.1867; neighbours 1 Ge at 2.17 Å, 3 Li at 2.36–2.42 Å
S ×4 at 0.2537 0.3565 0.0494; neighbours 1 Ge at 2.17 Å, 3 Li at 2.37 Å
S ×4 at 0.1238 0.6900 0.8511; neighbours 1 Ge at 2.22 Å, 2 Li at 2.40 Å, 1 Mn at 2.41 Å
Volume 282.2 Å³ per formula unit, formation energy -1.094 eV/atom

---

Na2Al4Zr4Si3S9O48
Space group P1 (No. 1), 210 atoms in the conventional cell
Cell: a = 8.465 Å, b = 14.587 Å, c = 22.467 Å, α = 89.50 °, β = 89.89 °, γ = 89.94 °
Na: neighbours 5 to 7 O at 2.23–3.01 Å
Zr: neighbours 6 O at 1.86–2.30 Å
Al: neighbours 5 to 6 O at 1.71–2.27 Å
Si: neighbours 4 O at 1.57–1.66 Å
S: neighbours 4 O at 1.43–1.50 Å
O: neighbours 0 to 1 Si at 1.57–1.66 Å, 0 to 1 Al at 1.71–2.27 Å, 0 to 1 Na at 2.23–3.01 Å, 0 to 1 Zr at 1.86–2.30 Å, 0 to 1 S at 1.43–1.50 Å
Volume 924.7 Å³ per formula unit, formation energy -2.424 eV/atom